Crystal structure (calculated, from a machine-learned potential, ±3 kJ/mol per atom)

Li10CoSi2O10
Space group P-1 (No. 2), 46 atoms in the conventional cell
Cell: a = 5.093 Å, b = 6.032 Å, c = 15.214 Å, α = 100.90 °, β = 98.37 °, γ = 90.67 °
Li ×2 at 0.7510 0.4876 0.0119; neighbours 4 O at 1.94–2.11 Å
Li ×2 at 0.3209 0.7927 0.1674; neighbours 4 O at 1.98–2.00 Å
Li ×2 at 0.2512 0.3648 0.1337; neighbours 4 O at 1.94–2.08 Å
Li ×2 at 0.5104 0.1384 0.2720; neighbours 4 O at 1.85–2.32 Å
Li ×2 at 0.0319 0.9219 0.2694; neighbours 4 O at 1.84–2.01 Å
Li ×2 at 0.0462 0.3475 0.2664; neighbours 4 O at 1.87–2.01 Å
Li ×2 at 0.4420 0.6390 0.3498; neighbours 4 O at 2.01–2.34 Å
Li ×2 at 0.7841 0.9476 0.3917; neighbours 4 O at 1.83–2.00 Å
Li ×2 at 0.8099 0.4350 0.3934; neighbours 4 O at 1.84–1.97 Å
Li ×2 at 0.1428 0.7396 0.4596; neighbours 4 O at 1.91–2.06 Å
Co ×2 at 0.9904 1.0000 0.0794; neighbours 3 O at 1.82–1.98 Å, 1 Co at 2.43 Å
Si ×2 at 0.7237 0.5970 0.2041; neighbours 4 O at 1.62–1.64 Å
Si ×2 at 0.3121 0.2247 0.4401; neighbours 4 O at 1.62–1.65 Å
O ×2 at 0.5298 0.5519 0.1068; neighbours 1 Si at 1.63 Å, 4 Li at 1.94–2.11 Å
O ×2 at 0.1684 0.0937 0.1935; neighbours 1 Co at 1.82 Å, 5 Li at 1.88–2.08 Å
O ×2 at 0.0423 0.6040 0.1995; neighbours 1 Si at 1.63 Å, 4 Li at 1.98–2.01 Å
O ×2 at 0.6471 0.8421 0.2601; neighbours 1 Si at 1.64 Å, 5 Li at 1.91–2.34 Å
O ×2 at 0.6652 0.4124 0.2647; neighbours 1 Si at 1.62 Å, 4 Li at 1.85–2.15 Å
O ×2 at 0.1634 0.9802 0.3910; neighbours 1 Si at 1.64 Å, 3 Li at 1.84–1.95 Å
O ×2 at 0.1873 0.4273 0.3890; neighbours 1 Si at 1.65 Å, 4 Li at 1.87–2.04 Å
O ×2 at 0.6236 0.2113 0.4281; neighbours 1 Si at 1.62 Å, 4 Li at 1.83–2.32 Å
O ×2 at 0.7365 0.7194 0.4553; neighbours 1 Si at 1.62 Å, 4 Li at 1.86–2.06 Å
O ×2 at 0.9683 0.7506 0.9863; neighbours 2 Co at 1.85–1.98 Å, 3 Li at 1.99–2.05 Å
Volume 226.8 Å³ per formula unit, formation energy -5365 kJ/mol